## Ternary sulfides from CaS and sulfides of group 3 (computed, from a machine-learned potential, ±0.16 eV)

{"element": "Sc", "reaction": "Sc2S3 + CaS ⟶ CaSc2S4", "reaction energy per formula unit formed (eV)": "-0.11"}
{"element": "Y", "reaction": "Y2S3 + CaS ⟶ CaY2S4", "reaction energy per formula unit formed (eV)": "-0.01"}
{"element": "La", "reaction": "La2S3 + CaS ⟶ CaLa2S4", "reaction energy per formula unit formed (eV)": "0.04"}

## Ternary oxides from CaO and oxides of the 3d metals (±1.5 kcal/mol)

element  reaction            reaction energy per formula unit formed (kcal/mol)
Mn       MnO + CaO = CaMnO2  1
Co       CoO + CaO = CaCoO2  4
Cu       CuO + CaO = CaCuO2  1

## Ternary fluorides from CaF2 and fluorides of the 3d metals (±0.05 eV)

| element | reaction | reaction energy per formula unit formed (eV) |
| --- | --- | --- |
| Cr | CrF3 + CaF2 ⟶ CaCrF5 | 0.02 |
| Fe | FeF3 + CaF2 ⟶ CaFeF5 | 0.06 |
| Co | CoF3 + CaF2 ⟶ CaCoF5 | -0.09 |

## Ternary oxides from CaO and oxides of the 4d metals (±8 kJ/mol)

- Zr: reaction ZrO2 + CaO -> CaZrO3, reaction energy per formula unit formed -31 kJ/mol
- Mo: reaction MoO2 + CaO -> CaMoO3, reaction energy per formula unit formed -19 kJ/mol
- Tc: reaction TcO2 + CaO -> CaTcO3, reaction energy per formula unit formed -45 kJ/mol
- Ru: reaction RuO2 + CaO -> CaRuO3, reaction energy per formula unit formed -16 kJ/mol

## Ternary sulfides from CaS and sulfides of group 14 (±0.16 eV)

Si: reaction SiS2 + 2 CaS → Ca2SiS4; reaction energy per formula unit formed -0.29 eV; change in volume 7.1 %. Ge: reaction GeS2 + 2 CaS → Ca2GeS4; reaction energy per formula unit formed -0.21 eV; change in volume 8.1 %. Sn: reaction SnS2 + 2 CaS → Ca2SnS4; reaction energy per formula unit formed 0.02 eV; change in volume 16.1 %.

## Ternary oxides from CaO and oxides of group 4 (±20 kJ/mol)

Ti: reaction 4 TiO2 + CaO → CaTi4O9; reaction energy per formula unit formed 42 kJ/mol; change in volume 14.5 %. Zr: reaction 4 ZrO2 + CaO → CaZr4O9; reaction energy per formula unit formed -35 kJ/mol; change in volume 1.1 %. Hf: reaction 4 HfO2 + CaO → CaHf4O9; reaction energy per formula unit formed -35 kJ/mol; change in volume 1.1 %.